Crystal structures of Pb10P6O25 (computed, machine-learned potential, ±6 kcal/mol)

a) P3, 607.0 Å³ per formula unit, energy above the lowest 0.0 kcal/mol
   P: 4 O at 1.53–1.56 Å
   Pb: 6 to 9 O at 2.24–2.99 Å
   O: 0 to 1 P at 1.53–1.56 Å, 2 to 3 Pb at 2.24–2.99 Å
b) P2_1, 609.6 Å³ per formula unit, energy above the lowest 1.8 kcal/mol
   P: 4 O at 1.52–1.57 Å
   Pb: 6 to 9 O at 2.24–3.00 Å
   O: 2 to 3 Pb at 2.24–3.00 Å, 0 to 1 P at 1.52–1.57 Å

Crystal structures of Pb3P (±0.6 kcal/mol)

A) Imm2, 107.0 Å³ per formula unit, relative energy 0.0 kcal/mol; a = 3.759 Å, b = 10.363 Å, c = 5.496 Å
   P (0.000, 0.500, 0.091): 6 Pb at 2.85–2.92 Å
   Pb (0.000, 0.796, 0.463): 2 P at 2.92 Å, 8 Pb at 3.40–3.60 Å
   Pb (0.000, 0.000, 0.980): 2 P at 2.85 Å, 8 Pb at 3.40–3.60 Å

B) Cc, 109.7 Å³ per formula unit, relative energy 0.3 kcal/mol; a = 11.090 Å, b = 6.770 Å, c = 5.843 Å, β = 90.1 °
   P (0.750, 0.818, 0.758): 5 Pb at 2.71–3.03 Å
   Pb (0.041, 0.891, 0.248): 1 P at 2.71 Å, 8 Pb at 3.27–3.62 Å
   Pb (0.959, 0.391, 0.250): 1 P at 2.71 Å, 8 Pb at 3.27–3.62 Å
   Pb (0.750, 0.769, 0.243): 3 P at 2.80–3.03 Å, 4 Pb at 3.33–3.45 Å

Crystal structures of Rb2PbO3 (±0.9 kcal/mol)

A) Pnma, 118.4 Å³ per formula unit, relative energy 0.0 kcal/mol; a = 5.994 Å, b = 10.793 Å, c = 7.320 Å
   Rb (0.766, 0.913, 0.394): 6 O at 2.78–3.10 Å
   Pb (0.265, 0.250, 0.156): 5 O at 2.02–2.18 Å
   O (0.006, 0.380, 0.229): 2 Pb at 2.16–2.18 Å, 4 Rb at 2.87–3.10 Å
   O (0.163, 0.750, 0.387): 1 Pb at 2.02 Å, 4 Rb at 2.78–2.96 Å

B) Cmc2_1, 118.7 Å³ per formula unit, relative energy 0.2 kcal/mol; a = 10.810 Å, b = 7.347 Å, c = 5.980 Å
   Rb (0.338, 0.855, 0.735): 6 O at 2.78–3.12 Å
   Pb (0.500, 0.594, 0.260): 5 O at 2.02–2.18 Å
   O (0.500, 0.862, 0.331): 1 Pb at 2.02 Å, 4 Rb at 2.78–2.99 Å
   O (0.870, 0.021, 1.000): 2 Pb at 2.16–2.18 Å, 4 Rb at 2.80–3.12 Å

Relaxed crystal structures (±0.05 eV/atom)

RbPbF3
Space group P1 (No. 1), 10 atoms in the conventional cell
Cell: a = 6.363 Å, b = 6.375 Å, c = 6.391 Å, α = 64.36 °, β = 64.22 °, γ = 64.13 °
Rb ×1 at 0.7151 0.7902 0.6634; neighbours 7 F at 2.79–3.64 Å
Rb ×1 at 0.2157 0.2890 0.1641; neighbours 7 F at 2.79–3.64 Å
Pb ×1 at 0.9671 0.0420 0.9178; neighbours 6 F at 2.26–2.62 Å
Pb ×1 at 0.4668 0.5425 0.4175; neighbours 6 F at 2.26–2.62 Å
F ×1 at 0.6083 0.3659 0.7435; neighbours 2 Pb at 2.27–2.61 Å, 2 Rb at 2.79–2.85 Å
F ×1 at 0.2887 0.8714 0.5580; neighbours 2 Pb at 2.27–2.61 Å, 3 Rb at 2.79–3.64 Å
F ×1 at 0.7948 0.6822 0.2418; neighbours 2 Pb at 2.26–2.62 Å, 2 Rb at 2.79–2.85 Å
F ×1 at 0.2959 0.8648 0.0571; neighbours 2 Pb at 2.27–2.62 Å, 2 Rb at 2.79–2.85 Å
F ×1 at 0.7896 0.1836 0.2450; neighbours 2 Pb at 2.27–2.60 Å, 3 Rb at 2.79–3.64 Å
F ×1 at 0.1079 0.3683 0.7418; neighbours 2 Pb at 2.26–2.62 Å, 2 Rb at 2.79–2.85 Å
Volume 100.2 Å³ per formula unit, formation energy -2.556 eV/atom

LaFe4As12
Space group Im-3 (No. 204), 34 atoms in the conventional cell
Cell: a = 8.287 Å
La ×2 at 0.5000 0.5000 0.5000; neighbours 12 As at 3.14 Å, 8 Fe at 3.59 Å
Fe ×8 at 0.2500 0.2500 0.2500; neighbours 6 As at 2.35 Å, 2 La at 3.59 Å
As ×24 at 0.1545 0.3452 0.5000; neighbours 2 Fe at 2.35 Å, 2 As at 2.56 Å, 1 La at 3.14 Å
Volume 284.6 Å³ per formula unit, formation energy -0.431 eV/atom

UN2O11
Space group P1 (No. 1), 28 atoms in the conventional cell
Cell: a = 6.808 Å, b = 6.879 Å, c = 10.289 Å, α = 78.52 °, β = 87.11 °, γ = 62.21 °
U ×1 at 0.5061 0.4984 0.5010; neighbours 8 O at 1.75–2.81 Å
U ×1 at 0.4901 0.9650 0.9818; neighbours 7 O at 1.81–2.75 Å
N ×1 at 0.2641 0.2542 0.4802; neighbours 3 O at 1.20–1.29 Å
N ×1 at 0.7474 0.7443 0.5145; neighbours 3 O at 1.20–1.28 Å
N ×1 at 0.8011 0.5792 0.8817; neighbours 3 O at 1.20–1.29 Å
N ×1 at 0.2062 0.4473 0.1412; neighbours 3 O at 1.22–1.25 Å
O ×1 at 0.3188 0.7168 0.3793; neighbours 1 U at 1.75 Å
O ×1 at 0.6928 0.2802 0.6225; neighbours 1 U at 1.75 Å
O ×1 at 0.7777 0.3065 0.2999; neighbours 1 O at 1.20 Å, 1 U at 2.81 Å
O ×1 at 0.2436 0.6736 0.7014; neighbours 1 O at 1.20 Å, 1 U at 2.74 Å
O ×1 at 0.2247 0.3771 0.5656; neighbours 1 N at 1.27 Å, 1 U at 2.44 Å
O ×1 at 0.7818 0.6220 0.4287; neighbours 1 N at 1.28 Å, 1 U at 2.43 Å
O ×1 at 0.4258 0.2428 0.4058; neighbours 1 N at 1.29 Å, 1 U at 2.45 Å
O ×1 at 0.5896 0.7555 0.5913; neighbours 1 N at 1.28 Å, 1 U at 2.44 Å
O ×1 at 0.5914 0.7744 0.1405; neighbours 1 U at 1.81 Å
O ×1 at 0.4438 0.0872 0.8066; neighbours 1 U at 1.81 Å
O ×1 at 0.6460 0.1070 0.0087; neighbours 1 U at 1.81 Å
O ×1 at 0.2308 0.9525 0.9869; neighbours 1 U at 1.81 Å
O ×1 at 0.8539 0.7197 0.9156; neighbours 1 N at 1.29 Å, 1 U at 2.42 Å
O ×1 at 0.1909 0.2936 0.1088; neighbours 1 N at 1.22 Å, 1 U at 2.75 Å
O ×1 at 0.5988 0.6233 0.9007; neighbours 1 N at 1.28 Å, 1 U at 2.42 Å
O ×1 at 0.3654 0.4880 0.1179; neighbours 1 N at 1.24 Å
O ×1 at 0.1604 0.1576 0.4685; neighbours 1 N at 1.20 Å
O ×1 at 0.8533 0.8400 0.5230; neighbours 1 N at 1.20 Å
O ×1 at 0.9308 0.4216 0.8371; neighbours 1 N at 1.20 Å
O ×1 at 0.0606 0.5823 0.2022; neighbours 1 N at 1.25 Å
O ×1 at 0.1560 0.8616 0.7220; neighbours 1 O at 1.20 Å
O ×1 at 0.8479 0.1284 0.2666; neighbours 1 O at 1.20 Å
Volume 208.6 Å³ per formula unit, formation energy -0.800 eV/atom

Relaxed crystal structure (±3 kJ/mol per atom)

### Rb2Pb2O3
Space group I2_13 (No. 199), 28 atoms in the conventional cell
Cell: a = 8.625 Å
Rb ×8 at 0.9848 0.4848 0.0152; neighbours 6 O at 2.92–3.03 Å
Pb ×8 at 0.7505 0.2505 0.2495; neighbours 3 O at 2.16 Å
O ×12 at 0.0000 0.2500 0.2757; neighbours 2 Pb at 2.16 Å, 4 Rb at 2.92–3.03 Å
Volume 160.4 Å³ per formula unit, formation energy −919 kJ/mol
Same arrangement of atoms: Na2Sn2O3, K2Ge2O3, K2Pb2O3, K2Sn2O3

Crystal structures of RbPbPS4 (±5 kJ/mol)

A) P2_1, 183.5 Å³ per formula unit, energy above the lowest 0.0 kJ/mol
   Rb: 9 S at 3.36–4.11 Å
   P: 4 S at 2.03–2.06 Å
   Pb: 7 S at 2.91–3.27 Å
   S: 1 P at 2.03–2.06 Å, 1 to 2 Pb at 2.91–3.27 Å, 1 to 4 Rb at 3.36–4.11 Å
B) P2_12_12_1, 183.4 Å³ per formula unit, energy above the lowest 0.0 kJ/mol
   Rb: 9 S at 3.36–4.08 Å
   P: 4 S at 2.03–2.06 Å
   Pb: 7 S at 2.91–3.27 Å
   S: 1 P at 2.03–2.06 Å, 1 to 2 Pb at 2.91–3.27 Å, 1 to 4 Rb at 3.36–4.08 Å